Relaxed crystal structures (calculated, from a machine-learned potential, ±0.03 eV per atom)

CuTa2O6
Space group Pmmm (No. 47), 36 atoms in the conventional cell
Cell: a = 7.474 Å, b = 7.490 Å, c = 7.527 Å
Ta ×8; neighbours 6 O at 1.92–2.03 Å
Cu ×1; neighbours 4 O at 1.96 Å
Cu ×1; neighbours 4 O at 1.96 Å
Cu ×1; neighbours 4 O at 1.97 Å
Cu ×1; neighbours 4 O at 1.96 Å
O ×4; neighbours 1 Cu at 1.96 Å, 2 Ta at 2.01 Å
O ×4; neighbours 1 Cu at 1.96 Å, 2 Ta at 2.00 Å
O ×4; neighbours 2 Ta at 1.92 Å
O ×4; neighbours 1 Cu at 1.97 Å, 2 Ta at 2.03 Å
O ×4; neighbours 1 Cu at 1.96 Å, 2 Ta at 2.01 Å
O ×4; neighbours 2 Ta at 1.92 Å
Volume 105.3 Å³ per formula unit, formation energy -23.14 eV per formula unit

---

ScN3F6
Space group P1 (No. 1), 10 atoms in the conventional cell
Cell: a = 3.930 Å, b = 5.631 Å, c = 8.067 Å, α = 107.90 °, β = 91.80 °, γ = 110.09 °
Sc ×1; neighbours 5 F at 1.85–2.44 Å, 1 N at 2.51 Å
N ×1; neighbours 3 F at 1.34–1.43 Å
N ×1; neighbours 1 N at 1.10 Å
N ×1; neighbours 1 N at 1.10 Å, 1 Sc at 2.51 Å
F ×1; neighbours 1 N at 1.34 Å
F ×1; neighbours 1 N at 1.43 Å, 1 Sc at 2.44 Å
F ×1; neighbours 1 N at 1.35 Å
F ×1; neighbours 1 Sc at 1.86 Å
F ×1; neighbours 1 Sc at 1.85 Å
F ×1; neighbours 2 Sc at 2.03 Å
Volume 157.7 Å³ per formula unit, formation energy -17.03 eV per formula unit

---

Na2CuSbF6
Space group Fm-3m (No. 225), 40 atoms in the conventional cell
Cell: a = 8.631 Å
Na ×8
Cu ×4; neighbours 6 F at 2.16 Å
Sb ×4; neighbours 6 F at 2.15 Å
F ×24; neighbours 1 Sb at 2.15 Å, 1 Cu at 2.16 Å
Volume 160.7 Å³ per formula unit, formation energy -21.37 eV per formula unit

---

MgCuLa2O4
Space group P4mm (No. 99), 8 atoms in the conventional cell
Cell: a = 3.969 Å, c = 8.472 Å
La ×1; neighbours 8 O at 2.38–2.75 Å
La ×1; neighbours 4 O at 2.32 Å
Mg ×1; neighbours 4 O at 2.25 Å
Cu ×1; neighbours 4 O at 1.99 Å
O ×2; neighbours 2 Cu at 1.99 Å, 2 Mg at 2.25 Å, 2 La at 2.75 Å
O ×2; neighbours 4 La at 2.32–2.38 Å
Volume 133.4 Å³ per formula unit, formation energy -19.82 eV per formula unit

---

NaSc2Ge2P3S3O24
Space group P1 (No. 1), 105 atoms in the conventional cell
Cell: a = 8.216 Å, b = 8.220 Å, c = 22.254 Å, α = 89.63 °, β = 89.47 °, γ = 60.15 °
Na: neighbours 6 to 8 O at 2.28–2.97 Å
Sc: neighbours 6 O at 1.97–2.18 Å
Ge: neighbours 6 O at 1.77–2.01 Å
P: neighbours 4 O at 1.50–1.56 Å
S: neighbours 4 O at 1.45–1.51 Å
O: neighbours 0 to 1 P at 1.50–1.56 Å, 0 to 1 Ge at 1.77–2.01 Å, 0 to 1 S at 1.45–1.51 Å, 0 to 1 Na at 2.28–2.97 Å, 0 to 1 Sc at 1.97–2.18 Å
Volume 434.5 Å³ per formula unit, formation energy -80.98 eV per formula unit

---

TlMgMnV4S8
Space group Cm (No. 8), 30 atoms in the conventional cell
Cell: a = 19.180 Å, b = 3.466 Å, c = 8.942 Å, β = 109.83 °
Mg ×2; neighbours 4 S at 2.39–2.44 Å
Mn ×2; neighbours 5 S at 2.37–2.58 Å
Tl ×2; neighbours 7 S at 2.97–3.45 Å
V ×2; neighbours 6 S at 2.38–2.50 Å
V ×2; neighbours 6 S at 2.37–2.51 Å
V ×2; neighbours 6 S at 2.41–2.52 Å
V ×2; neighbours 6 S at 2.41–2.53 Å
S ×2; neighbours 1 Mg at 2.39 Å, 3 V at 2.44–2.46 Å
S ×2; neighbours 3 V at 2.37–2.42 Å, 2 Tl at 2.97 Å
S ×2; neighbours 5 V at 2.51–2.53 Å
S ×2; neighbours 5 V at 2.43–2.52 Å
S ×2; neighbours 1 Mn at 2.37 Å, 2 V at 2.41 Å, 2 Tl at 3.45 Å
S ×2; neighbours 1 Mg at 2.40 Å, 2 V at 2.43 Å, 2 Tl at 3.13 Å
S ×2; neighbours 2 V at 2.38–2.41 Å, 2 Mn at 2.41 Å, 1 Tl at 3.29 Å
S ×2; neighbours 2 Mg at 2.44 Å, 2 V at 2.48–2.50 Å, 2 Mn at 2.58 Å
Volume 279.6 Å³ per formula unit, formation energy -15.05 eV per formula unit

---

Cs2CuSmCl6
Space group Fm-3m (No. 225), 40 atoms in the conventional cell
Cell: a = 10.435 Å
Cs ×8; neighbours 12 Cl at 3.69 Å
Sm ×4; neighbours 6 Cl at 2.67 Å
Cu ×4; neighbours 6 Cl at 2.55 Å
Cl ×24; neighbours 1 Cu at 2.55 Å, 1 Sm at 2.67 Å, 4 Cs at 3.69 Å
Volume 284.0 Å³ per formula unit, formation energy -21.66 eV per formula unit

---

Na2MgCd2V2O8
Space group Amm2 (No. 38), 30 atoms in the conventional cell
Cell: a = 6.753 Å, b = 5.962 Å, c = 10.305 Å
Na ×4; neighbours 5 O at 2.26–2.50 Å
Mg ×2; neighbours 4 O at 1.93–1.95 Å
V ×2; neighbours 4 O at 1.71–1.73 Å
V ×2; neighbours 4 O at 1.89 Å
Cd ×2; neighbours 4 O at 2.07–2.53 Å
Cd ×2; neighbours 4 O at 2.10–2.27 Å
O ×4; neighbours 1 V at 1.89 Å, 1 Mg at 1.93 Å, 1 Cd at 2.27 Å, 2 Na at 2.50 Å
O ×4; neighbours 1 V at 1.90 Å, 1 Mg at 1.95 Å, 1 Cd at 2.07 Å
O ×4; neighbours 1 V at 1.73 Å, 1 Cd at 2.10 Å, 1 Na at 2.26 Å
O ×4; neighbours 1 V at 1.71 Å, 2 Na at 2.33 Å, 1 Cd at 2.53 Å
Volume 207.5 Å³ per formula unit, formation energy -29.86 eV per formula unit

Relaxed crystal structure (±1.2 kcal/mol per atom)

GdIr4B4
Space group P4_2/n (No. 86), 18 atoms in the conventional cell, origin choice 2
Cell: a = 7.582 Å, c = 3.950 Å
Gd ×2 at 0.7500 0.7500 0.7500; neighbours 12 B at 2.87–3.41 Å, 12 Ir at 3.12–3.64 Å, 2 Gd at 3.95 Å
B ×8 at 0.9724 0.0926 0.6406; neighbours 1 B at 1.84 Å, 4 Ir at 2.08–2.16 Å, 3 Gd at 2.87–3.41 Å
Ir ×8 at 0.3597 0.5916 0.8611; neighbours 4 B at 2.08–2.16 Å, 6 Ir at 2.77–2.92 Å, 3 Gd at 3.12–3.64 Å
Volume 113.5 Å³ per formula unit, formation energy −106 kcal/mol